Relaxed crystal structures (computed, ±0.05 eV per atom)

### Sc3As2
Space group Pnma (No. 62), 20 atoms in the conventional cell
Cell: a = 10.356 Å, b = 3.802 Å, c = 10.245 Å
Sc ×4 at 0.5492 0.2500 0.1327
Sc ×4 at 0.8713 0.2500 0.0635
Sc ×4 at 0.7238 0.2500 0.7952
As ×4 at 0.8130 0.2500 0.4940
As ×4 at 0.9858 0.2500 0.8218
Volume 100.8 Å³ per formula unit, formation energy -6.46 eV per formula unit

### Sc3As2
Space group Pnma (No. 62), 20 atoms in the conventional cell
Cell: a = 7.087 Å, b = 3.870 Å, c = 14.639 Å
Sc ×4 at 0.5023 0.7500 0.3951
Sc ×4 at 0.6644 0.7500 0.7752
Sc ×4 at 0.8625 0.7500 0.5684
As ×4 at 0.6200 0.7500 0.2051
As ×4 at 0.7546 0.7500 0.9557
Volume 100.4 Å³ per formula unit, formation energy -6.48 eV per formula unit


Relaxed crystal structure

### Sc5As3
Space group Pnma (No. 62), 32 atoms in the conventional cell
Cell: a = 10.663 Å, b = 8.127 Å, c = 7.194 Å
Sc ×8 at 0.0717 0.4473 0.8099; neighbours 5 As at 2.64–3.17 Å, 10 Sc at 3.02–4.00 Å
Sc ×4 at 0.2233 0.2500 0.1679; neighbours 6 As at 2.64–3.28 Å, 12 Sc at 3.15–4.07 Å
Sc ×4 at 0.0035 0.2500 0.4693; neighbours 5 As at 2.78–2.80 Å, 10 Sc at 3.02–4.09 Å
Sc ×4 at 0.2939 0.2500 0.6521; neighbours 5 As at 2.63–2.92 Å, 12 Sc at 3.08–4.07 Å
As ×4 at 0.4820 0.2500 0.4154; neighbours 8 Sc at 2.63–3.28 Å
As ×8 at 0.3274 0.0092 0.9368; neighbours 9 Sc at 2.78–3.17 Å
Volume 155.8 Å³ per formula unit, formation energy -9.74 eV per formula unit